## Mixtures of solids and their lowest-energy products at 0 K (calculated)

SnF4 + DyF3: no products of lower energy found

FeBr3 + Y -> Fe + YBr3
Formation energies (kJ/mol): FeBr3 -253; Y 0; Fe 0; YBr3 -834.
ΔE = 1×(0) + 1×(-834) − 1×(-253) − 1×(0) = -581 ± 10 kJ/mol

3 PbO + 2 Ac -> 3 Pb + Ac2O3
Formation energies (kJ/mol): PbO -217.4; Ac 0.0; Pb 0.0; Ac2O3 -1765.4.
ΔE = 3×(0.0) + 1×(-1765.4) − 3×(-217.4) − 2×(0.0) ≈ -1113 ± 15 kJ/mol

P3N5 + 8 Gd -> 5 GdN + 3 GdP
Formation energies (eV): P3N5 −2.5407; Gd 0.0000; GdN −3.4964; GdP −3.5552.
ΔE = 5×(−3.4964) + 3×(−3.5552) − 1×(−2.5407) − 8×(0.0000) ≈ −25.61 ± 1.3 eV

NdCl3 + Pt: no products of lower energy found

CaO + Zn: no products of lower energy found

RuF4 + Ti -> Ru + TiF4
Formation energies (eV): RuF4 −8.23; Ti 0.00; Ru 0.00; TiF4 −17.33.
ΔE = 1×(0.00) + 1×(−17.33) − 1×(−8.23) − 1×(0.00) = −9.10 ± 0.12 eV

CO2 + Os: no products of lower energy found

PrBr3 + SnBr2: no products of lower energy found

UCl6 + 6 Li -> U + 6 LiCl
Formation energies (eV): UCl6 −11.32320; Li 0.00000; U 0.00000; LiCl −4.24968.
ΔE = 1×(0.00000) + 6×(−4.24968) − 1×(−11.32320) − 6×(0.00000) ≈ −14.17 ± 0.3 eV

SiO2 + MoO3: no products of lower energy found

PaCl5 + GeCl4: no products of lower energy found

Ho2O3 + PuO2: no products of lower energy found

TbBr3 + Cu: no products of lower energy found
LaI3 + Sn: no products of lower energy found
Al2Se3 + Mo: no products of lower energy found
2 PbO + 4 Pd → Pd3Pb + PdPbO2   -12 ± 4 kcal/mol
CuS + SrS: no products of lower energy found
SrI2 + PrI3: no products of lower energy found

Tb2Te3 + 6 K → 2 Tb + 3 K2Te
Formation energies (kJ/mol): Tb2Te3 -787; K 0; Tb 0; K2Te -343.
ΔE = 2×(0) + 3×(-343) − 1×(-787) − 6×(0) = -242 ± 40 kJ/mol

3 MnTe + 2 Er → 3 Mn + Er2Te3
Formation energies (kJ/mol): MnTe -114; Er 0; Mn 0; Er2Te3 -796.
ΔE = 3×(0) + 1×(-796) − 3×(-114) − 2×(0) = -454 ± 30 kJ/mol

InF3 + Ni: no products of lower energy found

HgF2 + Sr → Hg + SrF2
Formation energies (kJ/mol): HgF2 -446; Sr 0; Hg 0; SrF2 -1232.
ΔE = 1×(0) + 1×(-1232) − 1×(-446) − 1×(0) = -786 ± 8 kJ/mol

NiCl2 + TlCl3: no products of lower energy found

Tb2O3 + As2O5 → 2 TbAsO4
Formation energies (kJ/mol): Tb2O3 -1859.55; As2O5 -912.63; TbAsO4 -1575.32.
ΔE = 2×(-1575.32) − 1×(-1859.55) − 1×(-912.63) ≈ -378 ± 19 kJ/mol